# Relaxed crystal structure (computed, machine-learned potential, ±1.2 kcal/mol per atom)

### Y3Ni2
Space group P4_12_12 (No. 92), 80 atoms in the conventional cell
Cell: a = 7.076 Å, c = 36.417 Å
Y ×8 at 0.8332 0.9877 0.4106
Y ×8 at 0.9409 0.6951 0.7648
Y ×8 at 0.8401 0.6654 0.3183
Y ×4 at 0.8183 0.1817 0.7500
Y ×4 at 0.5333 0.4667 0.2500
Y ×8 at 0.7088 0.4840 0.4073
Y ×8 at 0.3084 0.8530 0.8256
Ni ×8 at 0.0129 0.6540 0.8555
Ni ×8 at 0.1016 0.6248 0.9773
Ni ×8 at 0.5118 0.1906 0.7982
Ni ×8 at 0.9446 0.3178 0.8841
Volume 114.0 Å³ per formula unit, formation energy -39 kcal/mol